## Relaxed crystal structures (calculated, ±0.05 eV per atom)

C3H9NO5S3
Space group P2_1/c (No. 14), 84 atoms in the conventional cell
Cell: a = 5.347 Å, b = 21.817 Å, c = 8.790 Å, β = 123.07 °
H ×4 at 0.5548 0.0806 0.0445; neighbours 1 C at 1.09 Å
H ×4 at 0.2654 0.0426 0.8416; neighbours 1 C at 1.09 Å
H ×4 at 0.2249 0.1219 0.8783; neighbours 1 C at 1.09 Å
H ×4 at 0.1946 0.2797 0.4611; neighbours 1 C at 1.09 Å
H ×4 at 0.3853 0.2242 0.4113; neighbours 1 C at 1.09 Å
H ×4 at 0.5247 0.2426 0.6435; neighbours 1 C at 1.08 Å
H ×4 at 0.2029 0.0553 0.1633; neighbours 1 C at 1.09 Å
H ×4 at 0.4867 0.1044 0.3298; neighbours 1 C at 1.09 Å
H ×4 at 0.1010 0.1292 0.2023; neighbours 1 C at 1.09 Å
C ×4 at 0.3807 0.0856 0.9006; neighbours 3 H at 1.09 Å, 1 S at 1.75 Å
C ×4 at 0.3278 0.2380 0.5073; neighbours 3 H at 1.08 Å, 1 S at 1.75 Å
C ×4 at 0.2540 0.0908 0.2635; neighbours 3 H at 1.09 Å, 1 S at 1.79 Å
S ×4 at 0.2033 0.0535 0.4256; neighbours 1 O at 1.47 Å, 1 N at 1.77 Å, 1 C at 1.79 Å
S ×4 at 0.5630 0.1065 0.7933; neighbours 2 O at 1.43 Å, 1 N at 1.69 Å, 1 C at 1.75 Å
S ×4 at 0.0903 0.1829 0.5073; neighbours 2 O at 1.43 Å, 1 N at 1.70 Å, 1 C at 1.75 Å
N ×4 at 0.2913 0.1171 0.5724; neighbours 3 S at 1.69–1.77 Å
O ×4 at 0.7336 0.0557 0.7953; neighbours 1 S at 1.43 Å
O ×4 at 0.7053 0.1645 0.8614; neighbours 1 S at 1.43 Å
O ×4 at 0.8452 0.1722 0.3255; neighbours 1 S at 1.43 Å
O ×4 at 0.0317 0.1974 0.6433; neighbours 1 S at 1.43 Å
O ×4 at 0.8823 0.0403 0.3309; neighbours 1 S at 1.47 Å
Volume 214.8 Å³ per formula unit, formation energy -10.12 eV per formula unit

MgEuCrO3
Space group Cm (No. 8), 12 atoms in the conventional cell
Cell: a = 11.352 Å, b = 4.060 Å, c = 3.320 Å, β = 106.56 °
Eu ×2 at 0.8355 0.0000 0.6711; neighbours 8 O at 2.56–2.78 Å
Mg ×2 at 0.0216 0.5000 0.3507; neighbours 5 O at 2.02–2.07 Å
Cr ×2 at 0.6523 0.5000 0.9507; neighbours 5 O at 2.02–2.32 Å
O ×2 at 0.8365 0.5000 0.1990; neighbours 1 Mg at 2.02 Å, 1 Cr at 2.02 Å, 4 Eu at 2.57–2.68 Å
O ×2 at 0.6346 0.0000 0.9580; neighbours 2 Cr at 2.04 Å, 2 Mg at 2.06–2.07 Å, 2 Eu at 2.71–2.78 Å
O ×2 at 0.0196 0.0000 0.3704; neighbours 2 Mg at 2.03 Å, 2 Cr at 2.08–2.32 Å, 2 Eu at 2.56–2.64 Å
Volume 73.3 Å³ per formula unit, formation energy -15.60 eV per formula unit

Hf9W4Co
Space group P6_3/mmc (No. 194), 28 atoms in the conventional cell
Cell: a = 8.670 Å, c = 8.422 Å
Hf ×12 at 0.7991 0.5983 0.9408; neighbours 1 Co at 2.56 Å, 4 W at 2.93–3.07 Å, 9 Hf at 3.18–3.45 Å
Hf ×6 at 0.4587 0.9174 0.7500; neighbours 2 W at 2.89 Å, 1 Co at 3.12 Å, 10 Hf at 3.18–3.26 Å
Co ×2 at 0.6667 0.3333 0.7500; neighbours 9 Hf at 2.56–3.12 Å
W ×6 at 0.1114 0.2227 0.7500; neighbours 4 W at 2.69–2.90 Å, 8 Hf at 2.89–3.07 Å
W ×2 at 0.0000 0.0000 0.0000; neighbours 6 W at 2.69 Å, 6 Hf at 3.06 Å
Volume 274.2 Å³ per formula unit, formation energy -1.74 eV per formula unit
Same arrangement of atoms: Hf9Mo4As, Hf9Mo4Si, Hf9Re4As, Hf9Re4Ge

Ho2Mo3Si4
Space group P2_1/c (No. 14), 18 atoms in the conventional cell
Cell: a = 6.814 Å, b = 6.853 Å, c = 6.694 Å, β = 109.13 °
Ho ×4 at 0.6900 0.3306 0.0611; neighbours 7 Si at 2.78–3.00 Å, 8 Mo at 3.21–3.66 Å, 3 Ho at 3.37–3.52 Å
Si ×4 at 0.5892 0.5434 0.3672; neighbours 4 Mo at 2.52–2.66 Å, 1 Si at 2.53 Å, 4 Ho at 2.78–3.00 Å
Si ×4 at 0.0024 0.1315 0.3707; neighbours 1 Si at 2.51 Å, 5 Mo at 2.52–2.67 Å, 3 Ho at 2.79–2.87 Å
Mo ×2 at 0.0000 0.5000 0.5000; neighbours 6 Si at 2.64–2.67 Å, 4 Mo at 2.98–3.02 Å, 4 Ho at 3.21 Å
Mo ×4 at 0.7490 0.8354 0.2493; neighbours 6 Si at 2.52–2.62 Å, 4 Mo at 2.98–3.55 Å, 6 Ho at 3.21–3.66 Å
Volume 147.7 Å³ per formula unit, formation energy -6.25 eV per formula unit

NaMg14Nb
Space group P-6m2 (No. 187), 16 atoms in the conventional cell
Cell: a = 6.382 Å, c = 10.141 Å
Na ×1 at 0.0000 0.0000 0.0000; neighbours 12 Mg at 3.19 Å
Mg ×3 at 0.0046 0.5023 0.0000; neighbours 10 Mg at 3.13–3.24 Å, 2 Na at 3.19 Å
Mg ×3 at 1.0000 0.5000 0.5000; neighbours 10 Mg at 3.06–3.19 Å, 2 Nb at 3.19 Å
Mg ×6 at 0.1627 0.8373 0.2606; neighbours 1 Nb at 3.02 Å, 10 Mg at 3.06–3.27 Å, 1 Na at 3.20 Å
Mg ×2 at 0.6667 0.3333 0.2472; neighbours 12 Mg at 3.13–3.19 Å
Nb ×1 at 0.0000 0.0000 0.5000; neighbours 12 Mg at 3.02–3.19 Å
Volume 357.7 Å³ per formula unit, formation energy 1.63 eV per formula unit
Same arrangement of atoms: SrMg14Mn, Mg14ZnSb, LiBaMg14, KMg14Hf

RbSF5
Space group Pnma (No. 62), 28 atoms in the conventional cell
Cell: a = 9.714 Å, b = 6.033 Å, c = 7.587 Å
Rb ×4 at 0.1572 0.2500 0.1513; neighbours 13 F at 2.86–3.45 Å
S ×4 at 0.0949 0.2500 0.6506; neighbours 5 F at 1.59–1.75 Å
F ×4 at 0.2511 0.2500 0.7123; neighbours 1 S at 1.59 Å, 3 Rb at 3.18–3.45 Å
F ×8 at 0.9239 0.9551 0.1882; neighbours 1 S at 1.75 Å, 3 Rb at 2.90–3.37 Å
F ×8 at 0.6465 0.4483 0.9963; neighbours 1 S at 1.71 Å, 2 Rb at 2.86–2.93 Å
Volume 111.2 Å³ per formula unit, formation energy -14.49 eV per formula unit

Rb2Li14Pr3O14
Space group Immm (No. 71), 66 atoms in the conventional cell
Cell: a = 7.351 Å, b = 8.003 Å, c = 13.060 Å
Rb ×4 at 0.2681 0.0000 0.5000; neighbours 10 O at 3.11–3.49 Å
Li ×16 at 0.2776 0.8441 0.8647; neighbours 4 O at 1.92–2.17 Å
Li ×4 at 0.5000 0.1534 0.0000; neighbours 4 O at 1.94 Å
Li ×8 at 0.0000 0.6413 0.7692; neighbours 4 O at 1.91–2.17 Å
Pr ×2 at 0.5000 0.5000 0.5000; neighbours 6 O at 2.16–2.26 Å
Pr ×4 at 0.5000 0.5000 0.7734; neighbours 6 O at 2.17–2.37 Å
O ×8 at 0.0000 0.1845 0.8690; neighbours 3 Li at 1.91–2.05 Å, 2 Pr at 2.26–2.37 Å, 2 Rb at 3.49 Å
O ×8 at 0.0000 0.7807 0.6267; neighbours 4 Li at 1.92–2.17 Å, 1 Pr at 2.19 Å, 2 Rb at 3.11 Å
O ×8 at 0.2919 0.0000 0.7495; neighbours 4 Li at 1.92–1.96 Å, 1 Pr at 2.17 Å, 1 Rb at 3.26 Å
O ×4 at 0.7066 0.0000 0.0000; neighbours 6 Li at 1.95–2.17 Å, 1 Pr at 2.16 Å
Volume 384.2 Å³ per formula unit, formation energy -78.05 eV per formula unit

Ba2MgZnLa2W2O12
Space group P-1 (No. 2), 20 atoms in the conventional cell
Cell: a = 5.657 Å, b = 5.850 Å, c = 9.795 Å, α = 80.27 °, β = 73.31 °, γ = 61.30 °
Ba ×2 at 0.2796 0.2955 0.1391; neighbours 12 O at 2.59–3.29 Å
La ×2 at 0.1249 0.1587 0.6138; neighbours 9 O at 2.42–3.24 Å
Mg ×1 at 0.5000 0.5000 0.5000; neighbours 6 O at 2.00–2.11 Å
Zn ×1 at 0.0000 0.0000 0.0000; neighbours 6 O at 2.09–2.19 Å
W ×2 at 0.4378 0.3621 0.7721; neighbours 6 O at 1.83–2.16 Å
O ×2 at 0.2533 0.1392 0.8505; neighbours 1 W at 1.97 Å, 1 Zn at 2.09 Å, 1 La at 2.59 Å, 3 Ba at 2.66–3.22 Å
O ×2 at 0.2446 0.6205 0.9015; neighbours 1 W at 1.83 Å, 1 Zn at 2.19 Å, 3 Ba at 2.73–2.90 Å
O ×2 at 0.7708 0.1343 0.8418; neighbours 1 W at 1.95 Å, 1 Zn at 2.11 Å, 1 La at 2.57 Å, 3 Ba at 2.63–3.29 Å
O ×2 at 0.1581 0.5467 0.6516; neighbours 1 Mg at 2.00 Å, 1 W at 2.02 Å, 2 La at 2.46–3.24 Å, 1 Ba at 2.59 Å
O ×2 at 0.6633 0.5344 0.6475; neighbours 1 Mg at 2.01 Å, 1 W at 2.01 Å, 2 La at 2.45–3.16 Å, 1 Ba at 2.62 Å
O ×2 at 0.6310 0.1173 0.5903; neighbours 1 Mg at 2.11 Å, 1 W at 2.16 Å, 3 La at 2.42–2.99 Å, 1 Ba at 3.25 Å
Volume 272.2 Å³ per formula unit, formation energy -55.89 eV per formula unit

---

## Relaxed crystal structure (±0.03 eV per atom)

SiO2
Space group P-1 (No. 2), 138 atoms in the conventional cell
Cell: a = 13.246 Å, b = 13.266 Å, c = 13.342 Å, α = 90.40 °, β = 90.59 °, γ = 90.04 °
Si: neighbours 4 O at 1.60–1.61 Å
O: neighbours 2 Si at 1.60–1.61 Å
Volume 51.0 Å³ per formula unit, formation energy -9.49 eV per formula unit